Crystal structures (computed, machine-learned potential, ±0.05 eV per atom)

### ScIr2Sn
Space group I4/mmm (No. 139), 8 atoms in the conventional cell
Cell: a = 4.267 Å, c = 7.151 Å
Sc ×2 at 0.5000 0.5000 0.5000; neighbours 8 Ir at 2.78 Å, 6 Sn at 3.02–3.58 Å
Sn ×2 at 0.0000 0.0000 0.5000; neighbours 8 Ir at 2.78 Å, 6 Sc at 3.02–3.58 Å
Ir ×4 at 0.0000 0.5000 0.2500; neighbours 4 Sn at 2.78 Å, 4 Sc at 2.78 Å, 4 Ir at 3.02 Å
Volume 65.1 Å³ per formula unit, formation energy -2.96 eV per formula unit

---

### Sc6IrTe2
Space group P-62m (No. 189), 9 atoms in the conventional cell
Cell: a = 7.707 Å, c = 3.802 Å
Sc ×3 at 0.2428 0.0000 0.5000; neighbours 2 Ir at 2.67 Å, 2 Te at 2.98 Å, 10 Sc at 3.23–3.80 Å
Sc ×3 at 0.6127 0.0000 0.0000; neighbours 1 Ir at 2.98 Å, 4 Te at 3.05 Å, 12 Sc at 3.23–4.14 Å
Te ×2 at 0.3333 0.6667 0.5000; neighbours 9 Sc at 2.98–3.05 Å
Ir ×1 at 0.0000 0.0000 0.0000; neighbours 9 Sc at 2.67–2.98 Å
Volume 195.6 Å³ per formula unit, formation energy -7.87 eV per formula unit

---

### Sc2IrZn
Space group Fm-3m (No. 225), 16 atoms in the conventional cell
Cell: a = 6.512 Å
Sc ×8 at 0.7500 0.2500 0.7500; neighbours 4 Ir at 2.82 Å, 4 Zn at 2.82 Å, 6 Sc at 3.26 Å
Zn ×4 at 0.5000 0.5000 0.0000; neighbours 8 Sc at 2.82 Å, 6 Ir at 3.26 Å
Ir ×4 at 0.0000 0.5000 0.0000; neighbours 8 Sc at 2.82 Å, 6 Zn at 3.26 Å
Volume 69.0 Å³ per formula unit, formation energy -2.80 eV per formula unit

---

### ScZrIr2
Space group I4/mmm (No. 139), 8 atoms in the conventional cell
Cell: a = 4.426 Å, c = 6.944 Å
Zr ×2 at 0.5000 0.5000 0.0000; neighbours 8 Ir at 2.81 Å, 6 Sc at 3.13–3.47 Å
Sc ×2 at 0.0000 0.0000 0.0000; neighbours 8 Ir at 2.81 Å, 6 Zr at 3.13–3.47 Å
Ir ×4 at 0.5000 0.0000 0.2500; neighbours 4 Sc at 2.81 Å, 4 Zr at 2.81 Å, 6 Ir at 3.13–3.47 Å
Volume 68.0 Å³ per formula unit, formation energy -3.70 eV per formula unit

---

### IrSe2
Space group Pnma (No. 62), 24 atoms in the conventional cell
Cell: a = 20.848 Å, b = 3.741 Å, c = 5.918 Å
Ir ×4 at 0.8048 0.2500 0.9425; neighbours 6 Se at 2.41–2.49 Å
Ir ×4 at 0.5762 0.2500 0.9288; neighbours 6 Se at 2.44–2.52 Å
Se ×4 at 0.8608 0.2500 0.5717; neighbours 3 Ir at 2.44–2.48 Å, 1 Se at 2.53 Å
Se ×4 at 0.2625 0.2500 0.1791; neighbours 3 Ir at 2.41–2.45 Å, 1 Se at 2.53 Å
Se ×4 at 0.9913 0.2500 0.2728; neighbours 3 Ir at 2.50–2.52 Å
Se ×4 at 0.1217 0.2500 0.9542; neighbours 3 Ir at 2.46–2.49 Å
Volume 57.7 Å³ per formula unit, formation energy -1.16 eV per formula unit

---

### SnIr2Se5
Space group P2/m (No. 10), 16 atoms in the conventional cell
Cell: a = 7.634 Å, b = 3.747 Å, c = 12.489 Å, β = 102.07 °
Sn ×2 at 0.3348 0.5000 0.1583; neighbours 7 Se at 2.51–3.49 Å, 1 Ir at 2.61 Å
Ir ×2 at 0.2443 0.0000 0.6522; neighbours 6 Se at 2.43–2.51 Å
Ir ×2 at 0.7496 0.5000 0.6500; neighbours 5 Se at 2.44–2.52 Å, 1 Sn at 2.61 Å
Se ×2 at 0.5426 0.0000 0.6046; neighbours 3 Ir at 2.44–2.47 Å, 1 Se at 2.56 Å, 2 Sn at 3.46 Å
Se ×2 at 0.0390 0.0000 0.2771; neighbours 3 Ir at 2.50 Å, 2 Sn at 3.49 Å
Se ×2 at 0.8363 0.5000 0.4729; neighbours 3 Ir at 2.43 Å, 1 Se at 2.45 Å
Se ×2 at 0.3128 0.5000 0.7886; neighbours 2 Ir at 2.51 Å, 1 Sn at 2.63 Å
Se ×2 at 0.2521 0.0000 0.0230; neighbours 2 Sn at 2.51 Å
Volume 174.7 Å³ per formula unit, formation energy -3.57 eV per formula unit

---

### SnIrSe2
Space group F-43m (No. 216), 16 atoms in the conventional cell
Cell: a = 6.658 Å
Sn ×4 at 0.2500 0.2500 0.7500; neighbours 10 Se at 2.88–3.33 Å
Ir ×4 at 0.0000 0.5000 0.0000; neighbours 4 Se at 2.88 Å
Se ×4 at 0.0000 0.0000 0.0000; neighbours 4 Sn at 2.88 Å
Se ×4 at 0.2500 0.2500 0.2500; neighbours 4 Ir at 2.88 Å, 6 Sn at 3.33 Å
Volume 73.8 Å³ per formula unit, formation energy 2.23 eV per formula unit

---

### Ir4U12Se31
Space group I4/mmm (No. 139), 94 atoms in the conventional cell
Cell: a = 13.625 Å, c = 13.722 Å
U ×16 at 0.0000 0.7038 0.2950; neighbours 8 Se at 2.83–2.98 Å
U ×8 at 0.3023 0.3023 0.0000; neighbours 9 Se at 2.88–3.81 Å
Ir ×8 at 0.2500 0.7500 0.2500; neighbours 6 Se at 2.49–2.54 Å
Se ×32 at 0.6902 0.1284 0.8722; neighbours 1 Ir at 2.49 Å, 3 U at 2.89–2.98 Å
Se ×4 at 0.5000 0.0000 0.2500; neighbours 4 U at 2.84 Å
Se ×8 at 0.5000 0.2284 0.0000; neighbours 4 U at 2.83–2.88 Å
Se ×16 at 0.3735 0.3735 0.8136; neighbours 1 Ir at 2.54 Å, 3 U at 2.90 Å
Se ×2 at 0.0000 0.0000 0.5000; neighbours 4 U at 3.81 Å
Volume 1273.7 Å³ per formula unit, formation energy -59.34 eV per formula unit